Lowest-energy products of mixtures of solids, 0 K (calculated, from a machine-learned potential)

Np2Se5 + Cr2Se3: no products of lower energy found
BaTe + Hf: no products of lower energy found
21 TaBr5 + 35 Eu = 6 Ta + 35 EuBr2 + 5 Ta3Br7   -4107 ± 18 kcal/mol
CF4 + TaF5: no products of lower energy found
Pm2O3 + Hf: no products of lower energy found
AcN + Zn: no products of lower energy found
MnO + Mg = Mn + MgO   -50 ± 1.4 kcal/mol
KCl + Gd: no products of lower energy found
PdO + 2 Cs = Pd + Cs2O   -54 ± 1.8 kcal/mol
3 OsSe2 + 4 Cr = 3 Os + 2 Cr2Se3   -105 ± 11 kcal/mol

---

12 Np2Se5 + 25 Pt -> 8 Np3Se5 + 5 Pt5Se4   -148 ± 40 kcal/mol
ScCl3 + MoCl4: no products of lower energy found
ReSe2 + Al2Se3: no products of lower energy found
EuS + Ir: no products of lower energy found
Tb2Se3 + Pm2Se3: no products of lower energy found
CsBr + GeBr2 -> CsGeBr3   -8 ± 0.8 kcal/mol
Tb2Se3 + TiSe2: no products of lower energy found
CaBr2 + Mn: no products of lower energy found
NaI + EuI2: no products of lower energy found
CrBr3 + KBr: no products of lower energy found

---

Crystal structure (±0.07 eV per atom)

NpSi
Space group Pnma (No. 62), 8 atoms in the conventional cell
Cell: a = 7.823 Å, b = 3.824 Å, c = 5.641 Å
Np ×4 at 0.1786 0.2500 0.3867; neighbours 7 Si at 2.94–3.11 Å, 10 Np at 3.59–4.20 Å
Si ×4 at 0.0364 0.2500 0.8744; neighbours 2 Si at 2.45 Å, 7 Np at 2.94–3.11 Å
Volume 42.2 Å³ per formula unit, formation energy −0.97 eV per formula unit

---

Sm3Np polymorphs (±7 meV/atom)

a) P6_3/mmc, 122.5 Å³ per formula unit, relative energy 3 meV/atom; a = 7.062 Å, c = 5.671 Å
   Sm (0.339, 0.169, 0.750): 4 Np at 3.47–3.53 Å, 12 Sm at 3.47–4.94 Å
   Np (0.667, 0.333, 0.250): 12 Sm at 3.47–3.53 Å
b) Pm-3m, 120.8 Å³ per formula unit, relative energy 0 meV/atom; a = 4.944 Å
   Sm (0.000, 0.500, 0.500): 14 Sm at 3.50–4.94 Å, 4 Np at 3.50 Å
   Np (0.000, 0.000, 0.000): 12 Sm at 3.50 Å

---

Ba2SrNp polymorphs (±0.6 kcal/mol)

a) I4/mmm, 196.8 Å³ per formula unit, relative energy 0.0 kcal/mol; a = 6.505 Å, c = 9.302 Å
   Ba (0.000, 0.500, 0.750): 4 Np at 4.00 Å, 4 Sr at 4.00 Å, 6 Ba at 4.60–4.65 Å
   Sr (0.000, 0.000, 0.500): 8 Ba at 4.00 Å, 6 Np at 4.60–4.65 Å
   Np (0.000, 0.000, 0.000): 8 Ba at 4.00 Å, 6 Sr at 4.60–4.65 Å

b) Fm-3m, 197.0 Å³ per formula unit, relative energy 0.0 kcal/mol; a = 9.237 Å
   Ba (0.750, 0.750, 0.250): 4 Np at 4.00 Å, 4 Sr at 4.00 Å, 6 Ba at 4.62 Å
   Sr (0.500, 0.000, 0.500): 8 Ba at 4.00 Å, 6 Np at 4.62 Å
   Np (0.000, 0.500, 0.000): 8 Ba at 4.00 Å, 6 Sr at 4.62 Å

---

Tb3Np polymorphs

a) Pm-3m, 119.0 Å³ per formula unit, energy above the lowest 0.5 kcal/mol; a = 4.918 Å
   Tb (0.000, 0.500, 0.500): 8 Tb at 3.48 Å, 4 Np at 3.48 Å
   Np (0.000, 0.000, 0.000): 12 Tb at 3.48 Å
b) P6_3/mmc, 120.3 Å³ per formula unit, energy above the lowest 0.0 kcal/mol; a = 7.028 Å, c = 5.626 Å
   Tb (0.169, 0.337, 0.250): 4 Np at 3.45–3.51 Å, 8 Tb at 3.47–3.55 Å
   Np (0.333, 0.667, 0.750): 12 Tb at 3.45–3.51 Å

---

Crystal structure (±6 kJ/mol per atom)

NpZr2
Space group P6/mmm (No. 191), 3 atoms in the conventional cell
Cell: a = 5.202 Å, c = 3.026 Å
Zr ×2 at 0.3333 0.6667 0.5000; neighbours 11 Zr at 3.00–4.26 Å, 6 Np at 3.36 Å
Np ×1 at 0.0000 0.0000 0.0000; neighbours 2 Np at 3.03 Å, 12 Zr at 3.36 Å
Volume 70.9 Å³ per formula unit, formation energy 61 kJ/mol

---

Ternary oxides from BaO and oxides of the lanthanides (±0.3 eV)

- Dy: reaction 2 Dy2O3 + 3 BaO → Ba3Dy4O9, energy per formula unit of product −0.28 eV
- Ho: reaction 2 Ho2O3 + 3 BaO → Ba3Ho4O9, energy per formula unit of product −0.33 eV
- Er: reaction 2 Er2O3 + 3 BaO → Ba3Er4O9, energy per formula unit of product −0.43 eV
- Tm: reaction 2 Tm2O3 + 3 BaO → Ba3Tm4O9, energy per formula unit of product −0.55 eV
- Yb: reaction 2 Yb2O3 + 3 BaO → Ba3Yb4O9, energy per formula unit of product −0.43 eV
- Lu: reaction 2 Lu2O3 + 3 BaO → Ba3Lu4O9, energy per formula unit of product −0.49 eV

---

Ternary oxides from SeO2 and oxides of group 13 (±8 kcal/mol)

element: B, Ga, In
reaction: B2O3 + 2 SeO2 ⟶ B2Se2O7, Ga2O3 + 2 SeO2 ⟶ Ga2Se2O7, In2O3 + 2 SeO2 ⟶ In2Se2O7
energy per formula unit of product (kcal/mol): -4, -16, -22

---

Solid-state reactions, energies at 0 K

2 P2O5 + Er2O3 -> Er2P4O13
Formation energies (eV): P2O5 −15.77; Er2O3 −19.69; Er2P4O13 −57.21.
ΔE = 1×(−57.21) − 2×(−15.77) − 1×(−19.69) = −5.98 ± 0.3 eV

2 SiO2 + 3 Rb2O -> Rb6Si2O7
Formation energies (eV): SiO2 −9.55; Rb2O −3.36; Rb6Si2O7 −36.45.
ΔE = 1×(−36.45) − 2×(−9.55) − 3×(−3.36) = −7.27 ± 0.2 eV

2 CdO + Nb2O5 -> Cd2Nb2O7
Formation energies (eV): CdO −2.66; Nb2O5 −19.89; Cd2Nb2O7 −25.79.
ΔE = 1×(−25.79) − 2×(−2.66) − 1×(−19.89) = −0.58 ± 0.18 eV